# PtO2 with oxides of the alkaline earth metals (calculated, machine-learned potential, ±18 kJ/mol)

element  reaction                reaction energy per formula unit formed (kJ/mol)
Ca       4 CaO + PtO2 ⟶ Ca4PtO6  -72
Sr       4 SrO + PtO2 ⟶ Sr4PtO6  -169
Ba       4 BaO + PtO2 ⟶ Ba4PtO6  -206